TiR (Pm-3m), R = Re, Os, Pt and Au (calculated, from a machine-learned potential, ±5 kJ/mol per atom)

compound  a (Å)  R–Ti distance (Å)  formation energy (kJ/mol)
TiRe      3.102  2.69               -60
TiOs      3.075  2.66               -130
TiPt      3.150  2.73               -145
TiAu      3.230  2.80               -62


MgY4M (F-43m), M = Ni, Pd and Pt (±0.05 eV per atom)

MgY4Ni: a 13.652 Å; volume per formula unit 159.0 Å³; M–Y distance 2.80 Å; formation energy -1.22 eV per formula unit. MgY4Pd: a 13.800 Å; volume per formula unit 164.3 Å³; M–Y distance 2.85 Å; formation energy -2.24 eV per formula unit. MgY4Pt: a 13.786 Å; volume per formula unit 163.8 Å³; M–Y distance 2.85 Å; formation energy -3.07 eV per formula unit.